Crystal structures (calculated, ±0.03 eV per atom)

LiFe2C4O12
Space group P1 (No. 1), 19 atoms in the conventional cell
Cell: a = 5.060 Å, b = 6.430 Å, c = 7.608 Å, α = 88.38 °, β = 79.42 °, γ = 71.52 °
Li ×1 at 0.2525 0.5630 0.1739; neighbours 4 O at 1.90–2.06 Å
Fe ×1 at 0.8979 0.9741 0.9932; neighbours 6 O at 1.90–2.11 Å
Fe ×1 at 0.6484 0.5213 0.5090; neighbours 6 O at 1.96–2.07 Å
C ×1 at 0.3250 0.6140 0.7845; neighbours 3 O at 1.28–1.30 Å
C ×1 at 0.8436 0.1145 0.7072; neighbours 3 O at 1.23–1.31 Å
C ×1 at 0.7192 0.8753 0.2884; neighbours 3 O at 1.25–1.31 Å
C ×1 at 0.8353 0.3590 0.2070; neighbours 3 O at 1.26–1.29 Å
O ×1 at 0.1566 0.6711 0.9375; neighbours 1 C at 1.30 Å, 1 Fe at 1.98 Å, 1 Li at 2.00 Å
O ×1 at 0.5901 0.5899 0.7700; neighbours 1 C at 1.28 Å, 1 Fe at 1.99 Å
O ×1 at 0.0848 0.0418 0.7572; neighbours 1 C at 1.29 Å, 1 Fe at 1.97 Å
O ×1 at 0.6432 0.0836 0.8305; neighbours 1 C at 1.31 Å, 1 Fe at 1.91 Å
O ×1 at 0.8020 0.2024 0.5644; neighbours 1 C at 1.23 Å, 1 Fe at 2.01 Å
O ×1 at 0.2422 0.5788 0.6428; neighbours 1 C at 1.28 Å, 1 Fe at 2.04 Å
O ×1 at 0.6002 0.8238 0.4346; neighbours 1 C at 1.25 Å, 1 Fe at 1.96 Å
O ×1 at 0.9828 0.4323 0.2946; neighbours 1 C at 1.28 Å, 1 Li at 1.91 Å, 1 Fe at 2.07 Å
O ×1 at 0.5832 0.9359 0.1546; neighbours 1 C at 1.31 Å, 1 Fe at 1.90 Å
O ×1 at 0.9769 0.8727 0.2493; neighbours 1 C at 1.28 Å, 1 Li at 2.06 Å, 1 Fe at 2.11 Å
O ×1 at 0.5695 0.4089 0.2782; neighbours 1 C at 1.29 Å, 1 Li at 1.90 Å, 1 Fe at 2.07 Å
O ×1 at 0.9438 0.2478 0.0627; neighbours 1 C at 1.26 Å, 1 Fe at 1.95 Å
Volume 230.6 Å³ per formula unit, formation energy -27.20 eV per formula unit

Li2FeC2O6
Space group P2_1/c (No. 14), 22 atoms in the conventional cell
Cell: a = 5.148 Å, b = 7.467 Å, c = 7.831 Å, β = 111.83 °
Li ×4 at 0.5664 0.1400 0.1574; neighbours 4 O at 1.91–2.09 Å
Fe ×2 at 0.0000 0.0000 0.0000; neighbours 6 O at 2.02–2.23 Å
C ×4 at 0.8680 0.7858 0.2112; neighbours 3 O at 1.27–1.29 Å
O ×4 at 0.7003 0.9085 0.1140; neighbours 1 C at 1.29 Å, 2 Li at 1.94–2.09 Å, 1 Fe at 2.16 Å
O ×4 at 0.2195 0.1751 0.1983; neighbours 1 C at 1.27 Å, 1 Li at 1.95 Å, 1 Fe at 2.02 Å
O ×4 at 0.1140 0.7814 0.2084; neighbours 1 C at 1.28 Å, 1 Li at 1.91 Å, 1 Fe at 2.23 Å
Volume 139.7 Å³ per formula unit, formation energy -19.97 eV per formula unit

Li2Fe2C2O7
Space group P2_1/c (No. 14), 52 atoms in the conventional cell
Cell: a = 10.272 Å, b = 5.909 Å, c = 9.124 Å, β = 113.03 °
Li ×4 at 0.1520 0.3202 0.5492; neighbours 4 O at 1.83–2.10 Å
Li ×4 at 0.9882 0.0223 0.2235; neighbours 4 O at 1.91–2.16 Å
Fe ×4 at 0.5403 0.4511 0.8350; neighbours 6 O at 1.93–2.38 Å
Fe ×4 at 0.3489 0.5694 0.4291; neighbours 6 O at 1.97–2.27 Å
C ×4 at 0.1423 0.7759 0.5881; neighbours 3 O at 1.28 Å
C ×4 at 0.2786 0.1041 0.3819; neighbours 3 O at 1.26–1.29 Å
O ×4 at 0.5004 0.1211 0.8591; neighbours 4 Fe at 1.93–2.21 Å
O ×4 at 0.2464 0.8970 0.6772; neighbours 1 C at 1.28 Å, 2 Fe at 2.13–2.26 Å
O ×4 at 0.3079 0.2370 0.5023; neighbours 1 C at 1.29 Å, 1 Li at 1.88 Å, 2 Fe at 2.17–2.38 Å
O ×4 at 0.3647 0.9374 0.3989; neighbours 1 C at 1.29 Å, 3 Fe at 2.20–2.24 Å
O ×4 at 0.1525 0.6557 0.4746; neighbours 1 C at 1.29 Å, 2 Li at 1.98–2.10 Å, 1 Fe at 2.27 Å
O ×4 at 0.1709 0.1374 0.2555; neighbours 1 C at 1.26 Å, 2 Li at 1.83–1.91 Å
O ×4 at 0.0260 0.7231 0.1100; neighbours 1 C at 1.29 Å, 3 Li at 1.93–2.16 Å
Volume 127.4 Å³ per formula unit, formation energy -22.55 eV per formula unit

Li2FeCO4
Space group P2_1/c (No. 14), 32 atoms in the conventional cell
Cell: a = 7.211 Å, b = 4.959 Å, c = 10.507 Å, β = 100.64 °
Li ×4 at 0.1260 0.1733 0.7981; neighbours 4 O at 1.92–1.98 Å
Li ×4 at 0.2052 0.3191 0.5778; neighbours 4 O at 1.89–2.04 Å
Fe ×4 at 0.5593 0.3476 0.8273; neighbours 3 O at 1.86–1.97 Å
C ×4 at 0.1610 0.6884 0.9386; neighbours 3 O at 1.26–1.31 Å
O ×4 at 0.0430 0.8215 0.8556; neighbours 1 C at 1.28 Å, 3 Li at 1.98–2.04 Å
O ×4 at 0.1704 0.4339 0.9374; neighbours 1 C at 1.26 Å, 2 Li at 1.92–1.93 Å
O ×4 at 0.2727 0.6731 0.5269; neighbours 1 C at 1.31 Å, 1 Li at 1.92 Å, 1 Fe at 1.97 Å
O ×4 at 0.3538 0.1724 0.7284; neighbours 2 Fe at 1.86 Å, 2 Li at 1.89–1.92 Å
Volume 92.3 Å³ per formula unit, formation energy -14.82 eV per formula unit

LiFe2C2O7
Space group P2_1/c (No. 14), 48 atoms in the conventional cell
Cell: a = 7.378 Å, b = 7.951 Å, c = 11.644 Å, β = 120.26 °
Li ×4 at 0.4619 0.6949 0.0806; neighbours 4 O at 1.88–2.04 Å
Fe ×4 at 0.7463 0.6019 0.4090; neighbours 6 O at 1.78–2.29 Å
Fe ×4 at 0.2648 0.6081 0.8042; neighbours 5 O at 1.90–2.35 Å
C ×4 at 0.7433 0.8848 0.4864; neighbours 3 O at 1.26–1.33 Å
C ×4 at 0.1398 0.9065 0.8914; neighbours 3 O at 1.25–1.31 Å
O ×4 at 0.8768 0.8290 0.4574; neighbours 1 C at 1.27 Å, 1 Fe at 1.99 Å
O ×4 at 0.5925 0.5614 0.2348; neighbours 2 Fe at 1.78–1.90 Å, 1 Li at 1.88 Å
O ×4 at 0.6980 0.3965 0.4903; neighbours 1 C at 1.29 Å, 1 Li at 1.91 Å, 1 Fe at 2.01 Å
O ×4 at 0.5895 0.7773 0.4618; neighbours 1 C at 1.33 Å, 1 Li at 2.04 Å, 2 Fe at 2.09–2.35 Å
O ×4 at 0.1118 0.8203 0.7945; neighbours 1 C at 1.25 Å, 1 Fe at 2.00 Å
O ×4 at 0.2518 0.5277 0.9663; neighbours 1 C at 1.26 Å, 1 Li at 1.96 Å, 1 Fe at 2.04 Å
O ×4 at 0.9964 0.5202 0.6179; neighbours 1 C at 1.31 Å, 3 Fe at 2.19–2.29 Å
Volume 147.5 Å³ per formula unit, formation energy -19.00 eV per formula unit

LiFeCO4
Space group Pnma (No. 62), 28 atoms in the conventional cell
Cell: a = 9.190 Å, b = 3.079 Å, c = 9.204 Å
Li ×4 at 0.5956 0.7500 0.8105; neighbours 6 O at 1.99–2.23 Å
Fe ×4 at 0.6147 0.7500 0.4315; neighbours 6 O at 1.93–2.15 Å
C ×4 at 0.6653 0.7500 0.1285; neighbours 3 O at 1.24–1.33 Å
O ×4 at 0.5028 0.7500 0.6156; neighbours 3 Fe at 1.93–1.98 Å, 1 Li at 1.99 Å
O ×4 at 0.5307 0.7500 0.1276; neighbours 1 C at 1.24 Å, 2 Li at 2.01 Å
O ×4 at 0.7387 0.7500 0.0044; neighbours 1 C at 1.33 Å, 2 Fe at 2.15 Å, 1 Li at 2.22 Å
O ×4 at 0.7403 0.7500 0.2482; neighbours 1 C at 1.30 Å, 1 Fe at 2.04 Å, 2 Li at 2.23 Å
Volume 65.1 Å³ per formula unit, formation energy -12.62 eV per formula unit


Crystal structures (±0.03 eV/atom)

LiFeC2O6
Space group P2_1/c (No. 14), 40 atoms in the conventional cell
Cell: a = 7.495 Å, b = 9.689 Å, c = 8.993 Å, β = 126.07 °
Li ×4 at 0.3526 0.3870 0.5124; neighbours 4 O at 1.81–2.03 Å
Fe ×4 at 0.5553 0.8726 0.5981; neighbours 6 O at 1.94–2.10 Å
C ×4 at 0.5318 0.6181 0.7539; neighbours 3 O at 1.28–1.29 Å
C ×4 at 0.9112 0.9928 0.7467; neighbours 3 O at 1.22–1.34 Å
O ×4 at 0.5147 0.6772 0.6174; neighbours 1 C at 1.29 Å, 1 Fe at 1.94 Å, 1 Li at 2.03 Å
O ×4 at 0.5047 0.9882 0.7592; neighbours 1 C at 1.28 Å, 1 Li at 1.93 Å, 1 Fe at 2.04 Å
O ×4 at 0.4193 0.1906 0.6083; neighbours 1 C at 1.28 Å, 1 Li at 2.03 Å, 1 Fe at 2.07 Å
O ×4 at 0.9112 0.5495 0.6818; neighbours 1 C at 1.22 Å, 1 Li at 1.81 Å
O ×4 at 0.7236 0.0480 0.6030; neighbours 1 C at 1.34 Å, 2 Fe at 1.94–2.10 Å
O ×4 at 0.8739 0.8751 0.7924; neighbours 1 C at 1.30 Å, 1 Fe at 1.96 Å
Volume 132.0 Å³ per formula unit, formation energy -1.639 eV/atom

Li2Fe2C3O9
Space group P1 (No. 1), 32 atoms in the conventional cell
Cell: a = 7.390 Å, b = 7.404 Å, c = 7.411 Å, α = 108.16 °, β = 108.37 °, γ = 108.19 °
Li ×1 at 0.6396 0.1146 0.3845; neighbours 4 O at 1.96–2.22 Å
Li ×1 at 0.3847 0.6402 0.1133; neighbours 4 O at 1.95–2.21 Å
Li ×1 at 0.1542 0.1521 0.1542; neighbours 3 O at 2.04 Å
Li ×1 at 0.1128 0.3837 0.6400; neighbours 4 O at 1.95–2.20 Å
Fe ×1 at 0.9656 0.8566 0.4633; neighbours 6 O at 2.06–2.18 Å
Fe ×1 at 0.5786 0.5790 0.5820; neighbours 6 O at 2.16–2.20 Å
Fe ×1 at 0.8576 0.4636 0.9688; neighbours 6 O at 2.06–2.19 Å
Fe ×1 at 0.4636 0.9676 0.8578; neighbours 6 O at 2.06–2.19 Å
C ×1 at 0.7520 0.8388 0.0742; neighbours 3 O at 1.27–1.31 Å
C ×1 at 0.6208 0.4065 0.2091; neighbours 3 O at 1.27–1.29 Å
C ×1 at 0.8400 0.0754 0.7531; neighbours 3 O at 1.27–1.31 Å
C ×1 at 0.2121 0.6232 0.4080; neighbours 3 O at 1.27–1.29 Å
C ×1 at 0.4052 0.2095 0.6200; neighbours 3 O at 1.27–1.29 Å
C ×1 at 0.0730 0.7503 0.8376; neighbours 3 O at 1.27–1.31 Å
O ×1 at 0.9403 0.9708 0.2224; neighbours 1 C at 1.27 Å, 1 Li at 2.04 Å, 1 Fe at 2.18 Å
O ×1 at 0.5905 0.8736 0.0815; neighbours 1 C at 1.31 Å, 2 Li at 2.05–2.22 Å, 1 Fe at 2.06 Å
O ×1 at 0.6534 0.2969 0.0600; neighbours 1 C at 1.29 Å, 2 Fe at 2.06–2.10 Å
O ×1 at 0.6502 0.5961 0.2440; neighbours 1 C at 1.28 Å, 1 Li at 2.07 Å, 1 Fe at 2.15 Å
O ×1 at 0.8744 0.0825 0.5916; neighbours 1 C at 1.31 Å, 2 Li at 2.06–2.20 Å, 1 Fe at 2.07 Å
O ×1 at 0.5605 0.3250 0.3205; neighbours 1 C at 1.27 Å, 1 Li at 1.96 Å, 1 Fe at 2.17 Å
O ×1 at 0.9191 0.7129 0.6676; neighbours 1 C at 1.28 Å, 2 Fe at 2.16–2.18 Å
O ×1 at 0.6712 0.9224 0.7178; neighbours 1 C at 1.28 Å, 2 Fe at 2.16–2.20 Å
O ×1 at 0.3247 0.5672 0.3258; neighbours 1 C at 1.27 Å, 1 Li at 1.95 Å, 1 Fe at 2.16 Å
O ×1 at 0.9736 0.2232 0.9408; neighbours 1 C at 1.27 Å, 1 Li at 2.05 Å, 1 Fe at 2.19 Å
O ×1 at 0.5973 0.2510 0.6509; neighbours 1 C at 1.28 Å, 1 Li at 2.09 Å, 1 Fe at 2.16 Å
O ×1 at 0.3197 0.3177 0.5578; neighbours 1 C at 1.27 Å, 1 Li at 1.95 Å, 1 Fe at 2.17 Å
O ×1 at 0.7165 0.6705 0.9209; neighbours 1 C at 1.28 Å, 2 Fe at 2.16 Å
O ×1 at 0.2983 0.0585 0.6521; neighbours 1 C at 1.29 Å, 2 Fe at 2.06–2.11 Å
O ×1 at 0.0586 0.6523 0.2998; neighbours 1 C at 1.29 Å, 2 Fe at 2.06–2.11 Å
O ×1 at 0.2516 0.6510 0.5985; neighbours 1 C at 1.28 Å, 1 Li at 2.09 Å, 1 Fe at 2.15 Å
O ×1 at 0.2201 0.9387 0.9696; neighbours 1 C at 1.27 Å, 1 Li at 2.04 Å, 1 Fe at 2.19 Å
O ×1 at 0.0815 0.5901 0.8740; neighbours 1 C at 1.31 Å, 2 Li at 2.05–2.21 Å, 1 Fe at 2.07 Å
Volume 162.8 Å³ per formula unit, formation energy -1.700 eV/atom

Li3Fe2C4O12
Space group P1 (No. 1), 21 atoms in the conventional cell
Cell: a = 5.301 Å, b = 6.039 Å, c = 8.224 Å, α = 86.75 °, β = 75.46 °, γ = 66.46 °
Li ×1 at 0.4272 0.1227 0.6621; neighbours 5 O at 1.88–2.38 Å
Li ×1 at 0.1740 0.0271 0.3444; neighbours 5 O at 1.96–2.20 Å
Li ×1 at 0.2467 0.5251 0.1679; neighbours 4 O at 1.93–2.10 Å
Fe ×1 at 0.6534 0.5190 0.5082; neighbours 6 O at 2.05–2.17 Å
Fe ×1 at 0.9086 0.9668 0.9884; neighbours 6 O at 1.93–2.24 Å
C ×1 at 0.3622 0.5751 0.7947; neighbours 3 O at 1.26–1.32 Å
C ×1 at 0.8952 0.0829 0.7017; neighbours 3 O at 1.27–1.30 Å
C ×1 at 0.6972 0.9052 0.2897; neighbours 3 O at 1.28–1.29 Å
C ×1 at 0.7928 0.3736 0.2028; neighbours 3 O at 1.27–1.29 Å
O ×1 at 0.1928 0.6396 0.9471; neighbours 1 C at 1.32 Å, 1 Fe at 1.93 Å, 1 Li at 1.95 Å
O ×1 at 0.5929 0.6043 0.7569; neighbours 1 C at 1.26 Å, 1 Fe at 2.05 Å
O ×1 at 0.1165 0.0387 0.7546; neighbours 1 C at 1.28 Å, 1 Li at 1.88 Å, 1 Fe at 2.08 Å
O ×1 at 0.6868 0.0560 0.8105; neighbours 1 C at 1.30 Å, 1 Li at 1.97 Å, 1 Fe at 2.02 Å
O ×1 at 0.8773 0.1451 0.5539; neighbours 1 C at 1.27 Å, 2 Li at 1.96–2.38 Å, 1 Fe at 2.15 Å
O ×1 at 0.2916 0.4889 0.6831; neighbours 1 C at 1.28 Å, 1 Li at 2.04 Å, 1 Fe at 2.16 Å
O ×1 at 0.5602 0.8867 0.4377; neighbours 1 C at 1.28 Å, 1 Fe at 2.15 Å, 2 Li at 2.19 Å
O ×1 at 0.9778 0.3870 0.2744; neighbours 1 C at 1.29 Å, 2 Li at 1.93–2.12 Å, 1 Fe at 2.17 Å
O ×1 at 0.5718 0.9513 0.1683; neighbours 1 C at 1.29 Å, 1 Fe at 2.04 Å, 1 Li at 2.13 Å
O ×1 at 0.9589 0.8795 0.2493; neighbours 1 C at 1.29 Å, 2 Li at 2.01–2.10 Å, 1 Fe at 2.24 Å
O ×1 at 0.5349 0.4525 0.2902; neighbours 1 C at 1.28 Å, 1 Li at 1.93 Å, 1 Fe at 2.15 Å
O ×1 at 0.8668 0.2832 0.0538; neighbours 1 C at 1.27 Å, 1 Fe at 1.93 Å
Volume 233.3 Å³ per formula unit, formation energy -1.722 eV/atom

Li3Fe2C2O8
Space group Pc (No. 7), 30 atoms in the conventional cell
Cell: a = 6.743 Å, b = 4.977 Å, c = 10.528 Å, β = 97.90 °
Li ×2 at 0.8747 0.4166 0.2152; neighbours 4 O at 1.89–2.02 Å
Li ×2 at 0.2159 0.0784 0.0703; neighbours 4 O at 1.91–1.99 Å
Li ×2 at 0.1175 0.9017 0.2870; neighbours 4 O at 1.90–2.03 Å
Fe ×2 at 0.4945 0.6105 0.1522; neighbours 4 O at 1.79–1.99 Å
Fe ×2 at 0.5212 0.0762 0.3473; neighbours 4 O at 1.85–2.25 Å
C ×2 at 0.8035 0.9682 0.0771; neighbours 3 O at 1.27–1.30 Å
C ×2 at 0.2003 0.4233 0.4268; neighbours 3 O at 1.25–1.30 Å
O ×2 at 0.9573 0.0765 0.1421; neighbours 1 C at 1.28 Å, 3 Li at 1.95–1.99 Å
O ×2 at 0.7565 0.7237 0.1044; neighbours 1 C at 1.30 Å, 1 Fe at 1.98 Å, 1 Li at 2.02 Å
O ×2 at 0.6991 0.9036 0.4877; neighbours 1 C at 1.27 Å, 1 Fe at 1.97 Å
O ×2 at 0.6133 0.3637 0.2609; neighbours 2 Fe at 1.79–1.85 Å, 1 Li at 1.91 Å
O ×2 at 0.3575 0.8858 0.2115; neighbours 2 Fe at 1.81–1.93 Å, 2 Li at 1.90 Å
O ×2 at 0.3008 0.4355 0.0183; neighbours 1 C at 1.30 Å, 1 Li at 1.97 Å, 1 Fe at 1.99 Å
O ×2 at 0.2324 0.1656 0.4242; neighbours 1 C at 1.30 Å, 2 Li at 1.98–2.03 Å, 1 Fe at 2.25 Å
O ×2 at 0.0790 0.5389 0.3437; neighbours 1 C at 1.25 Å, 2 Li at 1.89–1.93 Å
Volume 175.0 Å³ per formula unit, formation energy -1.793 eV/atom

LiFeC2O6
Space group P2_1 (No. 4), 20 atoms in the conventional cell
Cell: a = 4.729 Å, b = 7.744 Å, c = 6.370 Å, β = 111.01 °
Li ×2 at 0.1558 0.5450 0.1347; neighbours 4 O at 1.94–2.09 Å
Fe ×2 at 0.4714 0.5048 0.7293; neighbours 6 O at 1.96–2.09 Å
C ×2 at 0.6435 0.7612 0.6129; neighbours 3 O at 1.27–1.29 Å
C ×2 at 0.6423 0.7436 0.1006; neighbours 3 O at 1.27 Å
O ×2 at 0.8017 0.6249 0.6403; neighbours 1 C at 1.27 Å, 1 Fe at 2.06 Å
O ×2 at 0.7366 0.9103 0.5725; neighbours 1 C at 1.29 Å, 1 Fe at 1.96 Å, 1 Li at 2.04 Å
O ×2 at 0.6163 0.2475 0.3650; neighbours 1 C at 1.29 Å, 1 Fe at 1.97 Å
O ×2 at 0.7875 0.8863 0.1137; neighbours 1 C at 1.29 Å, 1 Fe at 2.05 Å, 1 Li at 2.09 Å
O ×2 at 0.7287 0.6022 0.0410; neighbours 1 C at 1.27 Å, 1 Li at 1.94 Å, 1 Fe at 2.06 Å
O ×2 at 0.5932 0.2521 0.8430; neighbours 1 C at 1.29 Å, 1 Li at 1.97 Å, 1 Fe at 2.09 Å
Volume 108.9 Å³ per formula unit, formation energy -1.631 eV/atom

Li2FeC2O6
Space group Fdd2 (No. 43), 88 atoms in the conventional cell
Cell: a = 11.105 Å, b = 16.454 Å, c = 5.232 Å
Li ×16 at 0.0211 0.3327 0.1545; neighbours 4 O at 1.94–2.08 Å
Fe ×8 at 0.2500 0.2500 0.3744; neighbours 6 O at 2.06–2.32 Å
C ×16 at 0.4474 0.3493 0.1939; neighbours 3 O at 1.28 Å
O ×16 at 0.4743 0.4012 0.3675; neighbours 1 C at 1.28 Å, 1 Li at 1.95 Å, 1 Fe at 2.08 Å
O ×16 at 0.4451 0.3740 0.9618; neighbours 1 C at 1.28 Å, 2 Li at 1.94–2.08 Å, 1 Fe at 2.32 Å
O ×16 at 0.4228 0.2757 0.2588; neighbours 1 C at 1.29 Å, 1 Li at 1.97 Å, 1 Fe at 2.06 Å
Volume 119.5 Å³ per formula unit, formation energy -1.820 eV/atom